Relaxed crystal structure (calculated, from a machine-learned potential, ±3 kJ/mol per atom)

SiO2
Space group P2_1/c (No. 14), 18 atoms in the conventional cell
Cell: a = 6.858 Å, b = 4.065 Å, c = 4.999 Å, β = 101.76 °
Si ×4; neighbours 6 O at 1.75–1.82 Å
Si ×2; neighbours 6 O at 1.75–1.81 Å
O ×4; neighbours 3 Si at 1.75–1.81 Å
O ×4; neighbours 3 Si at 1.75–1.80 Å
O ×4; neighbours 3 Si at 1.76–1.82 Å
Volume 22.7 Å³ per formula unit, formation energy -875 kJ/mol